CuR2O4 in I4/mmm (No. 139): R = La, Pr, Nd, Sm, Eu, Gd, Dy, Ho and Tm (calculated, ±0.03 eV/atom)

compound  a (Å)  c (Å)   volume per formula unit (Å³)  R–O distance (Å)  formation energy (eV/atom)
CuLa2O4   3.987  12.490  99.3                          2.37              -2.912
CuPr2O4   3.938  12.051  93.4                          2.33              -2.950
CuNd2O4   3.922  11.990  92.2                          2.31              -2.955
CuSm2O4   3.893  11.803  89.4                          2.29              -2.955
CuEu2O4   3.879  11.788  88.7                          2.28              -2.696
CuGd2O4   3.874  11.700  87.8                          2.27              -2.974
CuDy2O4   3.847  11.497  85.1                          2.25              -3.006
CuHo2O4   3.835  11.454  84.2                          2.24              -3.017
CuTm2O4   3.815  11.335  82.5                          2.22              -3.011


CuQ3GeS7 in P6_3 (No. 173): Q = La, Ce, Pr, Nd, Sm, Gd, Tb, Dy, Ho and Er (±0.03 eV per atom)

compound   a (Å)   c (Å)  Q–S distance (Å)  formation energy from the elements (eV per formula unit)
CuLa3GeS7  10.300  5.830  2.87              -21.75
CuCe3GeS7  10.188  5.790  2.84              -21.44
CuPr3GeS7  10.122  5.771  2.83              -21.07
CuNd3GeS7  10.074  5.754  2.81              -21.00
CuSm3GeS7  9.988   5.733  2.79              -20.68
CuGd3GeS7  9.917   5.700  2.77              -20.51
CuTb3GeS7  9.862   5.698  2.75              -20.52
CuDy3GeS7  9.810   5.738  2.74              -20.62
CuHo3GeS7  9.759   5.752  2.72              -20.56
CuEr3GeS7  9.716   5.761  2.71              -20.51


CuL3GeSe7 in P6_3 (No. 173): L = La, Ce, Pr, Nd, Sm, Gd, Tb and Dy (±3 kJ/mol per atom)

compound    a (Å)   c (Å)  formation energy from the elements (kJ/mol)
CuLa3GeSe7  10.695  6.090  -1899
CuCe3GeSe7  10.590  6.057  -1857
CuPr3GeSe7  10.528  6.034  -1821
CuNd3GeSe7  10.479  6.018  -1813
CuSm3GeSe7  10.403  5.998  -1776
CuGd3GeSe7  10.333  5.972  -1750
CuTb3GeSe7  10.283  5.969  -1751
CuDy3GeSe7  10.235  5.995  -1761